# Cs2HgBr4 polymorphs (computed, ±7 meV/atom)

1) Pnma, 271.2 Å³ per formula unit, relative energy 4 meV/atom; a = 10.179 Å, b = 7.756 Å, c = 13.739 Å
   Cs (0.479, 0.250, 0.668): 9 Br at 3.60–4.04 Å
   Cs (0.886, 0.750, 0.581): 11 Br at 3.60–4.72 Å
   Hg (0.217, 0.250, 0.078): 4 Br at 2.57–2.63 Å
   Br (0.467, 0.250, 0.403): 1 Hg at 2.57 Å, 5 Cs at 3.60–4.68 Å
   Br (0.820, 0.250, 0.598): 1 Hg at 2.63 Å, 5 Cs at 3.60–3.94 Å
   Br (0.830, 0.983, 0.345): 1 Hg at 2.60 Å, 5 Cs at 3.60–4.72 Å

2) P2_1/m, 267.7 Å³ per formula unit, relative energy 0 meV/atom; a = 7.287 Å, b = 7.642 Å, c = 10.274 Å, β = 110.6 °
   Cs (0.313, 0.250, 0.596): 10 Br at 3.56–4.71 Å
   Cs (0.194, 0.250, 0.033): 9 Br at 3.52–3.98 Å
   Hg (0.814, 0.250, 0.229): 4 Br at 2.57–2.65 Å
   Br (0.051, 0.984, 0.289): 1 Hg at 2.60 Å, 5 Cs at 3.63–4.71 Å
   Br (0.573, 0.250, 0.361): 1 Hg at 2.57 Å, 4 Cs at 3.52–3.90 Å
   Br (0.646, 0.250, 0.955): 1 Hg at 2.65 Å, 5 Cs at 3.63–3.98 Å

3) P2_1/c, 270.3 Å³ per formula unit, relative energy 1 meV/atom; a = 7.661 Å, b = 10.081 Å, c = 15.744 Å, β = 117.2 °
   Cs (0.124, 0.609, 0.392): 9 Br at 3.59–4.62 Å
   Cs (0.546, 0.492, 0.826): 9 Br at 3.54–4.42 Å
   Hg (0.833, 0.716, 0.074): 4 Br at 2.57–2.62 Å
   Br (0.817, 0.462, 0.080): 1 Hg at 2.57 Å, 5 Cs at 3.58–4.62 Å
   Br (0.617, 0.836, 0.913): 1 Hg at 2.61 Å, 5 Cs at 3.68–4.08 Å
   Br (0.184, 0.815, 0.130): 1 Hg at 2.61 Å, 4 Cs at 3.60–3.71 Å
   Br (0.735, 0.808, 0.202): 1 Hg at 2.62 Å, 4 Cs at 3.54–3.75 Å

# Cs2HgCl4 polymorphs

a) P2_12_12_1, 239.8 Å³ per formula unit, relative energy 3 meV/atom; a = 7.433 Å, b = 9.760 Å, c = 13.222 Å
   Cs: 9 Cl at 3.42–4.48 Å
   Hg: 4 Cl at 2.43–2.51 Å
   Cl: 1 Hg at 2.43–2.51 Å, 4 to 5 Cs at 3.42–4.48 Å
b) P2_1/c, 238.5 Å³ per formula unit, relative energy 0 meV/atom; a = 9.634 Å, b = 7.365 Å, c = 26.893 Å, β = 91.3 °
   Cs: 8 to 9 Cl at 3.36–4.16 Å
   Hg: 4 Cl at 2.42–2.55 Å
   Cl: 1 Hg at 2.42–2.55 Å, 3 to 5 Cs at 3.36–4.16 Å
c) Pnma, 239.6 Å³ per formula unit, relative energy 3 meV/atom; a = 9.791 Å, b = 7.398 Å, c = 13.231 Å
   Cs: 8 to 9 Cl at 3.42–3.89 Å
   Hg: 4 Cl at 2.43–2.51 Å
   Cl: 1 Hg at 2.43–2.51 Å, 4 to 5 Cs at 3.42–3.89 Å

# Cs2HgI4 polymorphs (±1.1 kcal/mol)

a) P2_1/m, 323.3 Å³ per formula unit, energy above the lowest 0.0 kcal/mol; a = 7.731 Å, b = 8.232 Å, c = 10.823 Å, β = 110.2 °
   Cs (0.697, 0.250, 0.036): 9 I at 3.76–4.29 Å
   Cs (0.202, 0.750, 0.408): 8 I at 3.80–4.22 Å
   Hg (0.314, 0.250, 0.223): 4 I at 2.75–2.82 Å
   I (0.450, 0.016, 0.714): 1 Hg at 2.78 Å, 4 Cs at 3.86–3.94 Å
   I (0.078, 0.250, 0.364): 1 Hg at 2.75 Å, 4 Cs at 3.76–4.22 Å
   I (0.858, 0.750, 0.052): 1 Hg at 2.82 Å, 5 Cs at 3.85–4.29 Å
b) P2_1, 322.5 Å³ per formula unit, energy above the lowest 0.0 kcal/mol; a = 7.732 Å, b = 8.216 Å, c = 10.818 Å, β = 110.2 °
   Cs (0.201, 0.259, 0.908): 8 I at 3.80–4.22 Å
   Cs (0.696, 0.758, 0.536): 9 I at 3.75–4.31 Å
   Hg (0.687, 0.257, 0.277): 4 I at 2.75–2.82 Å
   I (0.551, 0.492, 0.787): 1 Hg at 2.78 Å, 4 Cs at 3.86–3.94 Å
   I (0.923, 0.257, 0.136): 1 Hg at 2.75 Å, 4 Cs at 3.75–4.22 Å
   I (0.141, 0.755, 0.448): 1 Hg at 2.82 Å, 5 Cs at 3.84–4.31 Å
   I (0.548, 0.024, 0.786): 1 Hg at 2.78 Å, 4 Cs at 3.85–3.94 Å